## PNO4 polymorphs (calculated, machine-learned potential, ±7 meV/atom)

A) P1, 76.9 Å³ per formula unit, relative energy 0 meV/atom; a = 6.500 Å, b = 6.714 Å, c = 7.174 Å, α = 99.4 °, β = 94.6 °, γ = 91.0 °
   P: 4 O at 1.47–1.63 Å
   N: 1 O at 1.07 Å
   O: 0 to 2 P at 1.47–1.63 Å, 0 to 1 N at 1.07 Å
B) Cc, 88.1 Å³ per formula unit, relative energy 362 meV/atom; a = 5.808 Å, b = 8.156 Å, c = 7.964 Å, β = 110.9 °
   P: 4 O at 1.44–1.81 Å
   N: 2 O at 1.27 Å
   O: 1 P at 1.44–1.81 Å, 0 to 1 N at 1.27 Å

* * *

## Relaxed crystal structures (±1.2 kcal/mol per atom)

### P2N6S
Space group P1 (No. 1), 36 atoms in the conventional cell
Cell: a = 5.990 Å, b = 9.554 Å, c = 13.351 Å, α = 86.50 °, β = 89.92 °, γ = 89.99 °
P ×1 at 0.5045 0.1001 0.2688; neighbours 2 N at 1.56 Å, 1 S at 1.89 Å
P ×1 at 0.5144 0.8992 0.7382; neighbours 2 N at 1.56 Å, 1 S at 1.89 Å
P ×1 at 0.0065 0.3995 0.7317; neighbours 2 N at 1.56 Å, 1 S at 1.89 Å
P ×1 at 0.0123 0.6005 0.2615; neighbours 2 N at 1.56 Å, 1 S at 1.89 Å
P ×1 at 0.7719 0.8641 0.2038; neighbours 2 N at 1.58 Å
P ×1 at 0.2329 0.1340 0.7945; neighbours 2 N at 1.58 Å
P ×1 at 0.2731 0.6359 0.7968; neighbours 2 N at 1.58 Å
P ×1 at 0.7315 0.3654 0.2051; neighbours 2 N at 1.58 Å
S ×1 at 0.6911 0.3895 0.7310; neighbours 1 P at 1.89 Å
S ×1 at 0.3279 0.6123 0.2553; neighbours 1 P at 1.89 Å
S ×1 at 0.1891 0.1104 0.2702; neighbours 1 P at 1.89 Å
S ×1 at 0.8299 0.8874 0.7436; neighbours 1 P at 1.89 Å
N ×1 at 0.7061 0.0926 0.5041; neighbours 1 N at 1.10 Å
N ×1 at 0.1957 0.9019 0.5066; neighbours 1 N at 1.10 Å
N ×1 at 0.2059 0.4086 0.4956; neighbours 1 N at 1.10 Å
N ×1 at 0.6951 0.5969 0.4941; neighbours 1 N at 1.10 Å
N ×1 at 0.8337 0.1637 0.5310; neighbours 1 N at 1.10 Å
N ×1 at 0.1504 0.8018 0.4758; neighbours 1 N at 1.10 Å
N ×1 at 0.3329 0.3370 0.4687; neighbours 1 N at 1.10 Å
N ×1 at 0.6504 0.6976 0.5242; neighbours 1 N at 1.10 Å
N ×1 at 0.6341 0.9576 0.2758; neighbours 2 P at 1.57–1.58 Å
N ×1 at 0.3876 0.0422 0.7277; neighbours 2 P at 1.56–1.59 Å
N ×1 at 0.1365 0.5418 0.7249; neighbours 2 P at 1.57–1.58 Å
N ×1 at 0.8854 0.4575 0.2717; neighbours 2 P at 1.56–1.59 Å
N ×1 at 0.3145 0.9191 0.0399; neighbours 1 N at 1.10 Å
N ×1 at 0.8241 0.1405 0.0069; neighbours 1 N at 1.10 Å
N ×1 at 0.8148 0.5825 0.9620; neighbours 1 N at 1.10 Å
N ×1 at 0.3236 0.3588 0.9920; neighbours 1 N at 1.10 Å
N ×1 at 0.6896 0.6594 0.9832; neighbours 1 N at 1.10 Å
N ×1 at 0.2020 0.3821 0.0504; neighbours 1 N at 1.10 Å
N ×1 at 0.1891 0.8450 0.0150; neighbours 1 N at 1.10 Å
N ×1 at 0.7015 0.1160 0.9495; neighbours 1 N at 1.10 Å
N ×1 at 0.6602 0.2310 0.2730; neighbours 2 P at 1.56–1.58 Å
N ×1 at 0.3609 0.7680 0.7308; neighbours 2 P at 1.56–1.58 Å
N ×1 at 0.1620 0.2686 0.7267; neighbours 2 P at 1.56–1.58 Å
N ×1 at 0.8589 0.7315 0.2697; neighbours 2 P at 1.56–1.59 Å
Volume 190.7 Å³ per formula unit, formation energy 16 kcal/mol

### PN9S
Space group P2_1/c (No. 14), 44 atoms in the conventional cell
Cell: a = 6.065 Å, b = 15.201 Å, c = 7.572 Å, β = 97.45 °
P ×4 at 0.9203 0.8474 0.6233; neighbours 3 N at 1.68 Å, 1 S at 1.91 Å
S ×4 at 0.7179 0.9262 0.4899; neighbours 1 P at 1.91 Å
N ×4 at 0.0125 0.8678 0.8383; neighbours 1 N at 1.24 Å, 1 P at 1.68 Å
N ×4 at 0.1298 0.9343 0.8703; neighbours 2 N at 1.12–1.24 Å
N ×4 at 0.2364 0.9927 0.9158; neighbours 1 N at 1.12 Å
N ×4 at 0.8234 0.7470 0.6667; neighbours 1 N at 1.24 Å, 1 P at 1.68 Å
N ×4 at 0.6717 0.7168 0.5579; neighbours 2 N at 1.12–1.24 Å
N ×4 at 0.5336 0.6839 0.4683; neighbours 1 N at 1.12 Å
N ×4 at 0.1643 0.8294 0.5439; neighbours 1 N at 1.24 Å, 1 P at 1.69 Å
N ×4 at 0.1819 0.8560 0.3917; neighbours 2 N at 1.12–1.24 Å
N ×4 at 0.2158 0.8786 0.2564; neighbours 1 N at 1.12 Å
Volume 173.0 Å³ per formula unit, formation energy 172 kcal/mol

### SiPN3
Space group Cc (No. 9), 40 atoms in the conventional cell
Cell: a = 5.218 Å, b = 9.110 Å, c = 9.312 Å, β = 90.20 °
Si ×4 at 0.8396 0.8415 0.9973; neighbours 4 N at 1.64–1.77 Å
Si ×4 at 0.6663 0.6604 0.7490; neighbours 4 N at 1.63–1.78 Å
P ×4 at 0.3338 0.6710 0.0025; neighbours 4 N at 1.53–1.70 Å
P ×4 at 0.1577 0.8313 0.7511; neighbours 4 N at 1.53–1.70 Å
N ×4 at 0.8795 0.7854 0.8220; neighbours 1 P at 1.65 Å, 2 Si at 1.72 Å
N ×4 at 0.3708 0.7139 0.8277; neighbours 2 P at 1.69 Å, 1 Si at 1.78 Å
N ×4 at 0.2394 0.9894 0.7831; neighbours 1 P at 1.53 Å, 1 Si at 1.63 Å
N ×4 at 0.1191 0.7800 0.5780; neighbours 2 P at 1.69 Å, 1 Si at 1.77 Å
N ×4 at 0.6316 0.7092 0.5715; neighbours 1 P at 1.65 Å, 2 Si at 1.72 Å
N ×4 at 0.7620 0.9887 0.5341; neighbours 1 P at 1.53 Å, 1 Si at 1.64 Å
Volume 55.3 Å³ per formula unit, formation energy −85 kcal/mol

### SiPN3
Space group P2_1 (No. 4), 10 atoms in the conventional cell
Cell: a = 5.221 Å, b = 4.650 Å, c = 5.234 Å, β = 119.56 °
Si ×2 at 0.8262 0.5038 0.8232; neighbours 4 N at 1.64–1.78 Å
P ×2 at 0.4938 0.4962 0.1650; neighbours 4 N at 1.53–1.68 Å
N ×2 at 0.8324 0.8584 0.9277; neighbours 1 P at 1.65 Å, 2 Si at 1.73 Å
N ×2 at 0.4161 0.8431 0.0711; neighbours 2 P at 1.68 Å, 1 Si at 1.78 Å
N ×2 at 0.2690 0.9317 0.5180; neighbours 1 P at 1.53 Å, 1 Si at 1.64 Å
Volume 55.3 Å³ per formula unit, formation energy −86 kcal/mol

* * *

## Mixtures of solids and their lowest-energy products at 0 K

P3N5 + AlN: no products of lower energy found
TcO2 + ReO2: no products of lower energy found
Lu2S3 + Sc -> 2 LuS + ScS   -20 ± 5 kcal/mol
2 BiBr3 + 3 Eu -> 2 Bi + 3 EuBr2   -377 ± 5 kcal/mol
Sc2Te3 + 2 Tb -> Sc2Te + 2 TbTe   -42 ± 6 kcal/mol
RhBr3 + AgBr: no products of lower energy found